## Crystal structure (calculated, ±4 kJ/mol per atom)

### Tl3ThF7
Space group Cmcm (No. 63), 88 atoms in the conventional cell
Cell: a = 9.680 Å, b = 18.929 Å, c = 8.410 Å
Th ×8 at 0.0000 0.3917 0.0006; neighbours 9 F at 2.26–2.48 Å
Tl ×8 at 0.0000 0.1368 0.5334; neighbours 5 F at 2.38–2.78 Å
Tl ×8 at 0.2337 0.2434 0.2500; neighbours 5 F at 2.63–2.86 Å
Tl ×8 at 0.1893 0.0149 0.2500; neighbours 8 F at 2.74–2.94 Å
F ×16 at 0.7749 0.3645 0.9415; neighbours 1 Th at 2.29 Å, 3 Tl at 2.63–2.91 Å
F ×4 at 0.5000 0.0491 0.2500; neighbours 2 Th at 2.39 Å
F ×4 at 0.5000 0.1777 0.2500; neighbours 2 Th at 2.48 Å, 2 Tl at 2.86 Å
F ×8 at 0.0000 0.2763 0.0684; neighbours 1 Th at 2.26 Å, 3 Tl at 2.78–2.80 Å
F ×8 at 0.6320 0.0000 0.0000; neighbours 2 Th at 2.42 Å, 2 Tl at 2.74 Å
F ×4 at 0.0000 0.0000 0.5000; neighbours 6 Tl at 2.60–2.80 Å
F ×4 at 0.5000 0.3636 0.7500; neighbours 4 Tl at 2.38–2.94 Å
F ×8 at 0.3726 0.1051 0.7500; neighbours 2 Th at 2.43 Å, 1 Tl at 2.88 Å
Volume 192.6 Å³ per formula unit, formation energy -3142 kJ/mol

---

## Crystal structures (±0.05 eV/atom)

### LaNbSiS2O12
Space group Cc (No. 9), 204 atoms in the conventional cell
Cell: a = 15.667 Å, b = 9.012 Å, c = 22.809 Å, β = 90.05 °
La ×4 at 0.0074 0.0080 0.3737; neighbours 6 O at 2.17–2.53 Å
La ×4 at 0.1660 0.5034 0.7048; neighbours 6 O at 2.21–2.49 Å
La ×4 at 0.3325 0.0068 0.0421; neighbours 6 O at 2.18–2.50 Å
Nb ×4 at 0.0076 0.0110 0.6472; neighbours 6 O at 1.81–2.18 Å
Nb ×4 at 0.1622 0.5080 0.9795; neighbours 6 O at 1.81–2.16 Å
Nb ×4 at 0.3352 0.9964 0.3148; neighbours 6 O at 1.87–2.07 Å
Si ×4 at 0.1494 0.0994 0.2509; neighbours 4 O at 1.56–1.71 Å
Si ×4 at 0.1455 0.2255 0.5841; neighbours 4 O at 1.56–1.70 Å
Si ×4 at 0.4790 0.0948 0.9178; neighbours 4 O at 1.56–1.71 Å
S ×4 at 0.4679 0.2257 0.2480; neighbours 4 O at 1.43–1.51 Å
S ×4 at 0.3792 0.6706 0.2497; neighbours 4 O at 1.44–1.51 Å
S ×4 at 0.0432 0.6822 0.5809; neighbours 4 O at 1.44–1.50 Å
S ×4 at 0.3180 0.5862 0.5818; neighbours 4 O at 1.44–1.49 Å
S ×4 at 0.3056 0.7294 0.9160; neighbours 4 O at 1.43–1.50 Å
S ×4 at 0.2144 0.1799 0.9166; neighbours 4 O at 1.44–1.51 Å
O ×4 at 0.4998 0.3025 0.2983; neighbours 1 S at 1.43 Å, 1 La at 2.53 Å
O ×4 at 0.3986 0.5845 0.3013; neighbours 1 S at 1.44 Å, 1 La at 2.47 Å
O ×4 at 0.0875 0.0965 0.3046; neighbours 1 Si at 1.56 Å, 1 La at 2.17 Å
O ×4 at 0.4474 0.6679 0.6993; neighbours 1 S at 1.50 Å, 1 Nb at 2.07 Å
O ×4 at 0.0989 0.9963 0.6961; neighbours 1 Si at 1.71 Å, 1 Nb at 1.82 Å
O ×4 at 0.4428 0.3498 0.7027; neighbours 1 S at 1.48 Å, 1 Nb at 2.18 Å
O ×4 at 0.1662 0.3278 0.6372; neighbours 1 Si at 1.56 Å, 1 La at 2.21 Å
O ×4 at 0.0608 0.5940 0.6320; neighbours 1 S at 1.44 Å, 1 La at 2.48 Å
O ×4 at 0.2609 0.6093 0.6305; neighbours 1 S at 1.44 Å, 1 La at 2.45 Å
O ×4 at 0.1291 0.6633 0.0250; neighbours 1 Si at 1.70 Å, 1 Nb at 1.82 Å
O ×4 at 0.2749 0.4962 0.0338; neighbours 1 S at 1.48 Å, 1 Nb at 2.16 Å
O ×4 at 0.1091 0.3459 0.0343; neighbours 1 S at 1.50 Å, 1 Nb at 2.10 Å
O ×4 at 0.3195 0.7998 0.9714; neighbours 1 S at 1.43 Å, 1 La at 2.47 Å
O ×4 at 0.2277 0.0790 0.9647; neighbours 1 S at 1.44 Å, 1 La at 2.50 Å
O ×4 at 0.4206 0.0657 0.9720; neighbours 1 Si at 1.56 Å, 1 La at 2.18 Å
O ×4 at 0.2856 0.1598 0.3687; neighbours 1 S at 1.50 Å, 1 Nb at 2.07 Å
O ×4 at 0.4359 0.9886 0.3598; neighbours 1 Si at 1.66 Å, 1 Nb at 1.88 Å
O ×4 at 0.2811 0.8445 0.3701; neighbours 1 S at 1.51 Å, 1 Nb at 2.04 Å
O ×4 at 0.3761 0.3622 0.3976; neighbours 1 S at 1.44 Å, 1 La at 2.50 Å
O ×4 at 0.0040 0.2390 0.4063; neighbours 1 Si at 1.57 Å, 1 La at 2.21 Å
O ×4 at 0.1302 0.8361 0.3911; neighbours 1 S at 1.45 Å, 1 La at 2.50 Å
O ×4 at 0.0479 0.1496 0.5968; neighbours 1 Si at 1.70 Å, 1 Nb at 1.81 Å
O ×4 at 0.0516 0.8438 0.5953; neighbours 1 S at 1.50 Å, 1 Nb at 2.04 Å
O ×4 at 0.3920 0.4932 0.6009; neighbours 1 S at 1.49 Å, 1 Nb at 2.10 Å
O ×4 at 0.0249 0.3889 0.7274; neighbours 1 S at 1.44 Å, 1 La at 2.49 Å
O ×4 at 0.1763 0.7456 0.7259; neighbours 1 Si at 1.57 Å, 1 La at 2.24 Å
O ×4 at 0.2939 0.3609 0.7289; neighbours 1 S at 1.45 Å, 1 La at 2.44 Å
O ×4 at 0.2268 0.6349 0.9202; neighbours 1 S at 1.50 Å, 1 Nb at 2.04 Å
O ×4 at 0.2272 0.3353 0.9362; neighbours 1 S at 1.48 Å, 1 Nb at 2.11 Å
O ×4 at 0.0718 0.5001 0.9304; neighbours 1 Si at 1.71 Å, 1 Nb at 1.81 Å
O ×4 at 0.2074 0.9047 0.0689; neighbours 1 Si at 1.56 Å, 1 La at 2.25 Å
O ×4 at 0.3500 0.2730 0.0598; neighbours 1 S at 1.45 Å, 1 La at 2.45 Å
O ×4 at 0.4582 0.8424 0.0586; neighbours 1 S at 1.44 Å, 1 La at 2.49 Å
O ×4 at 0.3831 0.1549 0.2616; neighbours 1 S at 1.51 Å, 1 Nb at 2.02 Å
O ×4 at 0.3835 0.8335 0.2649; neighbours 1 S at 1.51 Å, 1 Nb at 2.00 Å
O ×4 at 0.2361 0.0031 0.2693; neighbours 1 Si at 1.66 Å, 1 Nb at 1.87 Å
Volume 268.4 Å³ per formula unit, formation energy -2.385 eV/atom

### LiHg3
Space group I4/mmm (No. 139), 8 atoms in the conventional cell
Cell: a = 4.448 Å, c = 8.053 Å
Li ×2 at 0.5000 0.5000 0.5000; neighbours 12 Hg at 3.00–3.15 Å
Hg ×4 at 0.0000 0.5000 0.2500; neighbours 8 Hg at 3.00–3.15 Å, 4 Li at 3.00 Å
Hg ×2 at 0.5000 0.5000 0.0000; neighbours 8 Hg at 3.00 Å, 4 Li at 3.15 Å
Volume 79.7 Å³ per formula unit, formation energy -0.238 eV/atom
Same arrangement of atoms: Rb3Mn, Pd3Zn, Rb3Hf, Sr3Nb

### ScIr2
Space group Fd-3m (No. 227), 24 atoms in the conventional cell, origin choice 2
Cell: a = 7.334 Å
Sc ×8 at 0.6250 0.1250 0.6250; neighbours 12 Ir at 3.04 Å, 4 Sc at 3.18 Å
Ir ×16 at 0.7500 0.5000 0.7500; neighbours 6 Ir at 2.59 Å, 6 Sc at 3.04 Å
Volume 49.3 Å³ per formula unit, formation energy -0.706 eV/atom
Same arrangement of atoms: CrNi2, LaAl2, LuNi2, YFe2

### Ce5PdGe2
Space group Amm2 (No. 38), 32 atoms in the conventional cell
Cell: a = 6.512 Å, b = 15.183 Å, c = 8.811 Å
Ce ×8 at 0.7608 0.8382 0.5011; neighbours 4 Ge at 3.06–3.16 Å, 9 Ce at 3.12–4.91 Å, 2 Pd at 3.19–3.26 Å
Ce ×4 at 0.5000 0.3696 0.6234; neighbours 2 Pd at 3.00–3.07 Å, 3 Ge at 3.03–3.48 Å, 10 Ce at 3.74–3.96 Å
Ce ×2 at 0.5000 0.0000 0.7512; neighbours 2 Pd at 3.01 Å, 3 Ge at 3.24–3.49 Å, 10 Ce at 3.71–3.93 Å
Ce ×4 at 0.0000 0.6240 0.3799; neighbours 3 Ge at 3.03–3.13 Å, 2 Pd at 3.50 Å, 10 Ce at 3.72–3.93 Å
Ce ×2 at 0.0000 0.0000 0.2438; neighbours 5 Ge at 3.04–3.48 Å, 10 Ce at 3.69–3.96 Å
Ge ×2 at 0.5000 0.0000 0.3839; neighbours 9 Ce at 3.03–3.48 Å
Ge ×4 at 0.0000 0.8012 0.1992; neighbours 9 Ce at 3.03–3.48 Å
Ge ×2 at 0.0000 0.0000 0.6095; neighbours 9 Ce at 3.04–3.49 Å
Pd ×4 at 0.5000 0.1959 0.8017; neighbours 9 Ce at 3.00–3.50 Å
Volume 217.8 Å³ per formula unit, formation energy -0.678 eV/atom